Crystal structures (calculated, ±5 kJ/mol per atom)

MnAuSn
Space group F-43m (No. 216), 12 atoms in the conventional cell
Cell: a = 6.305 Å
Mn ×4 at 0.0000 0.0000 0.5000; neighbours 4 Au at 2.73 Å, 6 Sn at 3.15 Å
Sn ×4 at 0.5000 0.5000 0.0000; neighbours 4 Au at 2.73 Å, 6 Mn at 3.15 Å
Au ×4 at 0.7500 0.7500 0.7500; neighbours 4 Mn at 2.73 Å, 4 Sn at 2.73 Å
Volume 62.7 Å³ per formula unit, formation energy -64 kJ/mol
Same arrangement of atoms: ScNiSb, HfCoSb, VCoTe, RhHgP

---

Cr4OF11
Space group C2 (No. 5), 64 atoms in the conventional cell
Cell: a = 9.176 Å, b = 4.913 Å, c = 16.663 Å, β = 104.41 °
Cr ×4 at 0.9540 0.5561 0.3181; neighbours 1 O at 1.69 Å, 5 F at 1.89–1.98 Å
Cr ×4 at 0.9315 0.0642 0.8101; neighbours 6 F at 1.88–1.91 Å
Cr ×4 at 0.3106 0.0637 0.9367; neighbours 6 F at 1.89 Å
Cr ×4 at 0.8088 0.0657 0.4358; neighbours 5 F at 1.90–1.92 Å, 1 O at 1.90 Å
O ×4 at 0.1196 0.4322 0.3743; neighbours 2 Cr at 1.69–1.90 Å
F ×4 at 0.9709 0.3785 0.2198; neighbours 2 Cr at 1.90–1.91 Å
F ×4 at 0.2430 0.6883 0.7479; neighbours 2 Cr at 1.88–1.98 Å
F ×4 at 0.4041 0.7508 0.9051; neighbours 2 Cr at 1.90 Å
F ×4 at 0.0930 0.7505 0.5939; neighbours 2 Cr at 1.89–1.92 Å
F ×4 at 0.2823 0.8769 0.0315; neighbours 2 Cr at 1.90 Å
F ×4 at 0.7818 0.8801 0.5316; neighbours 2 Cr at 1.90 Å
F ×4 at 0.9622 0.8760 0.7157; neighbours 2 Cr at 1.90 Å
F ×4 at 0.1213 0.9380 0.8739; neighbours 2 Cr at 1.89 Å
F ×2 at 0.0000 0.1908 0.5000; neighbours 2 Cr at 1.91 Å
F ×4 at 0.3397 0.2501 0.8422; neighbours 2 Cr at 1.90 Å
F ×4 at 0.8431 0.2528 0.3427; neighbours 2 Cr at 1.90 Å
F ×2 at 0.0000 0.6896 0.0000; neighbours 2 Cr at 1.90 Å
Volume 181.9 Å³ per formula unit, formation energy -4347 kJ/mol

---

PrAu6
Space group C2/c (No. 15), 28 atoms in the conventional cell
Cell: a = 7.752 Å, b = 7.705 Å, c = 9.028 Å, β = 100.50 °
Pr ×4 at 0.5000 0.8145 0.7500; neighbours 18 Au at 3.12–3.97 Å
Au ×8 at 0.6972 0.0826 0.5805; neighbours 10 Au at 2.74–3.39 Å, 3 Pr at 3.12–3.19 Å
Au ×8 at 0.0998 0.9438 0.6365; neighbours 9 Au at 2.72–3.25 Å, 3 Pr at 3.18–3.97 Å
Au ×8 at 0.6457 0.1894 0.8724; neighbours 9 Au at 2.72–3.26 Å, 3 Pr at 3.22–3.78 Å
Volume 132.6 Å³ per formula unit, formation energy -277 kJ/mol

* * *

Crystal structure (±0.05 eV/atom)

### Sr3AuN3
Space group P2_1/m (No. 11), 14 atoms in the conventional cell
Cell: a = 7.201 Å, b = 5.332 Å, c = 7.482 Å, β = 104.08 °
Sr ×2 at 0.1071 0.7500 0.1837; neighbours 5 N at 2.45–2.87 Å
Sr ×2 at 0.5710 0.7500 0.8845; neighbours 5 N at 2.43–2.68 Å
Sr ×2 at 0.6576 0.7500 0.4566; neighbours 5 N at 2.43–2.82 Å
Au ×2 at 0.8830 0.2500 0.3210; neighbours 2 N at 1.98 Å
N ×2 at 0.0901 0.2500 0.1896; neighbours 1 Au at 1.98 Å, 5 Sr at 2.63–2.82 Å
N ×2 at 0.5624 0.2500 0.8470; neighbours 5 Sr at 2.43–2.68 Å
N ×2 at 0.6674 0.2500 0.4429; neighbours 1 Au at 1.98 Å, 5 Sr at 2.63–2.87 Å
Volume 139.3 Å³ per formula unit, formation energy -0.248 eV/atom